## Mixtures of solids and their lowest-energy products at 0 K (computed)

InF3 + Tc: no products of lower energy found

3 PF5 + 5 Tb = 3 P + 5 TbF3
Formation energies (eV): PF5 -16.811; Tb 0.000; P 0.000; TbF3 -17.602.
ΔE = 3×(0.000) + 5×(-17.602) − 3×(-16.811) − 5×(0.000) ≈ -37.58 ± 0.5 eV

3 P2Se5 + 10 Ga = 6 P + 5 Ga2Se3
Formation energies (eV): P2Se5 -0.267; Ga 0.000; P 0.000; Ga2Se3 -3.712.
ΔE = 6×(0.000) + 5×(-3.712) − 3×(-0.267) − 10×(0.000) ≈ -17.76 ± 1.2 eV

Lu2S3 + 2 Er = Lu + 2 ErS + LuS
Formation energies (eV): Lu2S3 -11.6899; Er 0.0000; Lu 0.0000; ErS -4.5156; LuS -4.1933.
ΔE = 1×(0.0000) + 2×(-4.5156) + 1×(-4.1933) − 1×(-11.6899) − 2×(0.0000) ≈ -1.53 ± 0.2 eV

---

SnBr4 + 4 K -> Sn + 4 KBr
Formation energies (kJ/mol): SnBr4 -371; K 0; Sn 0; KBr -387.
ΔE = 1×(0) + 4×(-387) − 1×(-371) − 4×(0) = -1177 ± 17 kJ/mol

Y2S3 + CuS: no products of lower energy found